# Relaxed crystal structures (calculated, ±1.2 kcal/mol per atom)

Ho4IrCd
Space group F-43m (No. 216), 96 atoms in the conventional cell
Cell: a = 13.439 Å
Ho ×16 at 0.0994 0.5994 0.9006
Ho ×24 at 0.2500 0.4403 0.7500
Ho ×24 at 0.0000 0.8114 0.0000
Cd ×16 at 0.8304 0.8304 0.1696
Ir ×16 at 0.8912 0.3912 0.1088
Volume 151.7 Å³ per formula unit, formation energy -71 kcal/mol
Same arrangement of atoms: MgNd4Ir, MgY4Pd, Lu4RhIn, Tb4IrIn

---

Mg14SnC
Space group Cm (No. 8), 32 atoms in the conventional cell
Cell: a = 10.919 Å, b = 6.263 Å, c = 10.378 Å, β = 90.45 °
Mg ×4 at 0.5700 0.2466 0.1199
Mg ×4 at 0.5582 0.2531 0.6102
Mg ×2 at 0.3148 0.0000 0.1211
Mg ×2 at 0.3104 0.0000 0.6263
Mg ×2 at 0.3111 0.5000 0.6107
Mg ×2 at 0.6474 0.0000 0.8644
Mg ×4 at 0.3912 0.2534 0.3658
Mg ×4 at 0.3990 0.2508 0.8721
Mg ×2 at 0.6421 0.5000 0.3736
Mg ×2 at 0.6470 0.5000 0.8678
Sn ×2 at 0.3166 0.5000 0.1150
C ×2 at 0.4737 0.5000 0.4854
Volume 354.9 Å³ per formula unit, formation energy 25 kcal/mol

---

ScMnAu2
Space group P4/mmm (No. 123), 4 atoms in the conventional cell
Cell: a = 4.577 Å, c = 3.376 Å
Sc ×1 at 0.0000 0.0000 0.5000
Mn ×1 at 0.5000 0.5000 0.5000
Au ×2 at 0.5000 0.0000 0.0000
Volume 70.7 Å³ per formula unit, formation energy -47 kcal/mol
Same arrangement of atoms: TaVTc2, V2CrW, TiNb2W, Hf2MnRe

---

Ba3GdB9O18
Space group P6_3/m (No. 176), 62 atoms in the conventional cell
Cell: a = 7.189 Å, c = 16.837 Å
Ba ×4 at 0.3333 0.6667 0.3688
Ba ×2 at 0.0000 0.0000 0.2500
Gd ×2 at 0.0000 0.0000 0.5000
B ×12 at 0.8374 0.2878 0.4162
B ×6 at 0.6217 0.1162 0.2500
O ×6 at 0.8332 0.2907 0.2500
O ×6 at 0.3315 0.4135 0.2500
O ×12 at 0.0002 0.2509 0.4153
O ×12 at 0.6227 0.1235 0.4174
Volume 376.8 Å³ per formula unit, formation energy -2175 kcal/mol
Same arrangement of atoms: Ba3SmB9O18, Ba3TmB9O18, Ba3TbB9O18, Ba3YB9O18

---

Na5Nb3Si6GeO24
Space group P1 (No. 1), 117 atoms in the conventional cell
Cell: a = 8.784 Å, b = 8.803 Å, c = 21.811 Å, α = 89.34 °, β = 89.73 °, γ = 60.15 °
Na: neighbours 6 to 8 O at 2.27–2.99 Å
Nb: neighbours 6 O at 1.87–2.07 Å
Si: neighbours 4 O at 1.59–1.65 Å
Ge: neighbours 6 O at 1.81–1.96 Å
O: neighbours 1 Si at 1.59–1.65 Å, 0 to 1 Ge at 1.81–1.96 Å, 0 to 3 Na at 2.27–2.99 Å, 0 to 1 Nb at 1.87–2.07 Å
Volume 487.6 Å³ per formula unit, formation energy -2521 kcal/mol

---

LiCd3
Space group P-6m2 (No. 187), 4 atoms in the conventional cell
Cell: a = 3.060 Å, c = 9.651 Å
Li ×1 at 0.6667 0.3333 0.5000
Cd ×1 at 0.6667 0.3333 0.0000
Cd ×2 at 0.3333 0.6667 0.7353
Volume 78.2 Å³ per formula unit, formation energy -9 kcal/mol
Same arrangement of atoms: Au3Hg, Re3Pt

---

Fe2O3F
Space group Pmn2_1 (No. 31), 12 atoms in the conventional cell
Cell: a = 2.882 Å, b = 9.210 Å, c = 4.657 Å
Fe ×2 at 0.0000 0.1194 0.4707
Fe ×2 at 0.0000 0.6108 0.5294
O ×2 at 0.5000 0.5260 0.7219
O ×2 at 0.5000 0.0289 0.6565
O ×2 at 0.0000 0.7820 0.8066
F ×2 at 0.0000 0.2738 0.8149
Volume 61.8 Å³ per formula unit, formation energy -230 kcal/mol

---

LiCoLa4O8
Space group C2/m (No. 12), 112 atoms in the conventional cell
Cell: a = 16.631 Å, b = 5.283 Å, c = 16.626 Å, β = 100.88 °
Li ×4 at 0.8771 0.5000 0.8736
Li ×4 at 0.8718 0.0000 0.3756
La ×4 at 0.8167 0.0000 0.1819
La ×4 at 0.0637 0.0000 0.4324
La ×4 at 0.8209 0.5000 0.6805
La ×4 at 0.0698 0.5000 0.9327
La ×4 at 0.8069 0.0000 0.9433
La ×4 at 0.0544 0.0000 0.1941
La ×4 at 0.8063 0.5000 0.4430
La ×4 at 0.0596 0.5000 0.6928
Co ×2 at 0.0000 0.0000 0.0000
Co ×4 at 0.7476 0.5000 0.2499
Co ×2 at 0.0000 0.5000 0.5000
O ×4 at 0.7863 0.5000 0.9657
O ×4 at 0.0352 0.5000 0.2181
O ×4 at 0.7777 0.0000 0.4591
O ×4 at 0.0386 0.0000 0.7160
O ×4 at 0.8368 0.5000 0.1610
O ×4 at 0.0780 0.5000 0.4188
O ×4 at 0.8419 0.0000 0.6603
O ×4 at 0.0901 0.0000 0.9124
O ×8 at 0.6868 0.2531 0.1894
O ×8 at 0.9365 0.2517 0.4387
O ×8 at 0.6917 0.7532 0.6893
O ×8 at 0.9398 0.7535 0.9381
Volume 179.3 Å³ per formula unit, formation energy -1022 kcal/mol